# Reaction energies between solids at 0 K (computed)

3 ZnCl2 + 2 YI3 → 3 ZnI2 + 2 YCl3   -1.70 ± 0.12 eV
3 Na2Se + 2 YBr3 → 6 NaBr + Y2Se3   -4.36 ± 0.5 eV
6 CsBr + Al2O3 → 3 Cs2O + 2 AlBr3   21.48 ± 0.3 eV
4 LiF + ZrS2 → 2 Li2S + ZrF4   1.77 ± 0.3 eV

---

K2Se + Rb2O → K2O + Rb2Se
Formation energies (eV): K2Se -3.84; Rb2O -3.36; K2O -3.63; Rb2Se -3.75.
ΔE = 1×(-3.63) + 1×(-3.75) − 1×(-3.84) − 1×(-3.36) = -0.18 ± 0.18 eV

3 SrCl2 + 2 ScBr3 → 3 SrBr2 + 2 ScCl3
Formation energies (eV): SrCl2 -8.679; ScBr3 -7.370; SrBr2 -7.359; ScCl3 -9.856.
ΔE = 3×(-7.359) + 2×(-9.856) − 3×(-8.679) − 2×(-7.370) ≈ -1.01 ± 0.12 eV

Cs2O + CaI2 → 2 CsI + CaO
Formation energies (eV): Cs2O -3.516; CaI2 -5.569; CsI -3.609; CaO -6.584.
ΔE = 2×(-3.609) + 1×(-6.584) − 1×(-3.516) − 1×(-5.569) ≈ -4.72 ± 0.1 eV

---

3 Na2O + 2 LaCl3 → 6 NaCl + La2O3
Formation energies (kJ/mol): Na2O -414; LaCl3 -1076; NaCl -413; La2O3 -1792.
ΔE = 6×(-413) + 1×(-1792) − 3×(-414) − 2×(-1076) = -876 ± 30 kJ/mol

Rb2Te + CaI2 → 2 RbI + CaTe
Formation energies (kJ/mol): Rb2Te -339.5; CaI2 -537.3; RbI -333.5; CaTe -365.5.
ΔE = 2×(-333.5) + 1×(-365.5) − 1×(-339.5) − 1×(-537.3) ≈ -156 ± 17 kJ/mol

NaBr + RbF → NaF + RbBr
Formation energies (kJ/mol): NaBr -355; RbF -558; NaF -576; RbBr -389.
ΔE = 1×(-576) + 1×(-389) − 1×(-355) − 1×(-558) = -52 ± 3 kJ/mol

2 Nd2Se3 + 3 HfCl4 → 4 NdCl3 + 3 HfSe2
Formation energies (kJ/mol): Nd2Se3 -1063.9; HfCl4 -1003.1; NdCl3 -1037.6; HfSe2 -444.5.
ΔE = 4×(-1037.6) + 3×(-444.5) − 2×(-1063.9) − 3×(-1003.1) ≈ -347 ± 70 kJ/mol

2 Cs2Te + ZrI4 → 4 CsI + ZrTe2
Formation energies (kJ/mol): Cs2Te -354.6; ZrI4 -498.3; CsI -348.2; ZrTe2 -297.1.
ΔE = 4×(-348.2) + 1×(-297.1) − 2×(-354.6) − 1×(-498.3) ≈ -482 ± 30 kJ/mol

3 MgO + Al2S3 → 3 MgS + Al2O3
Formation energies (kJ/mol): MgO -604; Al2S3 -638; MgS -337; Al2O3 -1685.
ΔE = 3×(-337) + 1×(-1685) − 3×(-604) − 1×(-638) = -246 ± 20 kJ/mol

Ag2O + BeCl2 → 2 AgCl + BeO
Formation energies (kJ/mol): Ag2O -34.8; BeCl2 -500.8; AgCl -127.5; BeO -610.8.
ΔE = 2×(-127.5) + 1×(-610.8) − 1×(-34.8) − 1×(-500.8) ≈ -330 ± 10 kJ/mol

3 CdCl2 + Nd2O3 → 3 CdO + 2 NdCl3
Formation energies (kJ/mol): CdCl2 -394.3; Nd2O3 -1806.6; CdO -256.8; NdCl3 -1037.6.
ΔE = 3×(-256.8) + 2×(-1037.6) − 3×(-394.3) − 1×(-1806.6) ≈ 144 ± 20 kJ/mol

---

3 MgCl2 + 2 LuI3 ⟶ 3 MgI2 + 2 LuCl3   37 ± 12 kJ/mol
Al2Te3 + 2 ScF3 ⟶ 2 AlF3 + Sc2Te3   -143 ± 40 kJ/mol
3 Li2S + 2 ScCl3 ⟶ 6 LiCl + Sc2S3   -285 ± 40 kJ/mol
2 Ga2O3 + 3 HfTe2 ⟶ 2 Ga2Te3 + 3 HfO2   -704 ± 60 kJ/mol
3 CaCl2 + Lu2S3 ⟶ 3 CaS + 2 LuCl3   198 ± 30 kJ/mol
3 BeCl2 + Lu2O3 ⟶ 3 BeO + 2 LuCl3   -319 ± 20 kJ/mol
Rb2Se + CdBr2 ⟶ 2 RbBr + CdSe   -256 ± 17 kJ/mol
K2Se + SrTe ⟶ K2Te + SrSe   -42 ± 14 kJ/mol

---

Gd2Se3 + 2 LuBr3 -> 2 GdBr3 + Lu2Se3
Formation energies (eV): Gd2Se3 -10.8233; LuBr3 -7.9620; GdBr3 -8.4022; Lu2Se3 -10.5977.
ΔE = 2×(-8.4022) + 1×(-10.5977) − 1×(-10.8233) − 2×(-7.9620) ≈ -0.65 ± 0.4 eV

4 LaBr3 + Zr3N4 -> 4 LaN + 3 ZrBr4
Formation energies (eV): LaBr3 -9.17; Zr3N4 -11.78; LaN -2.82; ZrBr4 -7.22.
ΔE = 4×(-2.82) + 3×(-7.22) − 4×(-9.17) − 1×(-11.78) = 15.52 ± 0.8 eV

YI3 + NdN -> YN + NdI3
Formation energies (eV): YI3 -6.54; NdN -3.16; YN -3.85; NdI3 -6.16.
ΔE = 1×(-3.85) + 1×(-6.16) − 1×(-6.54) − 1×(-3.16) = -0.31 ± 0.2 eV

ScI3 + LuCl3 -> ScCl3 + LuI3
Formation energies (eV): ScI3 -5.20; LuCl3 -9.88; ScCl3 -9.86; LuI3 -5.78.
ΔE = 1×(-9.86) + 1×(-5.78) − 1×(-5.20) − 1×(-9.88) = -0.56 ± 0.06 eV

---

3 BeTe + 2 YF3 -> 3 BeF2 + Y2Te3
Formation energies (kJ/mol): BeTe -108; YF3 -1734; BeF2 -1035; Y2Te3 -812.
ΔE = 3×(-1035) + 1×(-812) − 3×(-108) − 2×(-1734) = -125 ± 40 kJ/mol

3 MgS + 2 AlBr3 -> 3 MgBr2 + Al2S3
Formation energies (kJ/mol): MgS -337; AlBr3 -497; MgBr2 -512; Al2S3 -638.
ΔE = 3×(-512) + 1×(-638) − 3×(-337) − 2×(-497) = -169 ± 30 kJ/mol

2 CdO + HfBr4 -> 2 CdBr2 + HfO2
Formation energies (kJ/mol): CdO -256.82; HfBr4 -708.67; CdBr2 -305.25; HfO2 -1122.22.
ΔE = 2×(-305.25) + 1×(-1122.22) − 2×(-256.82) − 1×(-708.67) ≈ -510 ± 14 kJ/mol